# Relaxed crystal structure (calculated, machine-learned potential, ±0.03 eV per atom)

NaCdFeP2O8
Space group P1 (No. 1), 78 atoms in the conventional cell
Cell: a = 6.458 Å, b = 8.835 Å, c = 16.805 Å, α = 81.54 °, β = 84.36 °, γ = 72.82 °
Na: neighbours 7 to 8 O at 2.28–3.01 Å
Cd: neighbours 6 O at 2.17–2.53 Å
Fe: neighbours 6 O at 1.90–2.23 Å
P: neighbours 4 O at 1.50–1.57 Å
O: neighbours 1 P at 1.50–1.57 Å, 0 to 2 Fe at 1.90–2.23 Å, 0 to 2 Cd at 2.17–2.53 Å, 0 to 2 Na at 2.28–3.01 Å
Volume 150.8 Å³ per formula unit, formation energy -29.84 eV per formula unit